Crystal structures (computed, ±0.03 eV/atom)

La7SmTi3V5O24
Space group P1 (No. 1), 40 atoms in the conventional cell
Cell: a = 7.827 Å, b = 7.855 Å, c = 7.855 Å, α = 90.60 °, β = 90.01 °, γ = 90.01 °
La ×1 at 0.2548 0.2271 0.7667; neighbours 12 O at 2.39–3.38 Å
La ×1 at 0.2543 0.7324 0.7703; neighbours 12 O at 2.38–3.34 Å
La ×1 at 0.7471 0.2766 0.7309; neighbours 12 O at 2.42–3.39 Å
La ×1 at 0.7465 0.7647 0.7269; neighbours 12 O at 2.41–3.37 Å
La ×1 at 0.2530 0.7212 0.2680; neighbours 12 O at 2.43–3.40 Å
La ×1 at 0.7444 0.2665 0.2271; neighbours 12 O at 2.39–3.37 Å
La ×1 at 0.7459 0.7758 0.2350; neighbours 10 O at 2.40–3.13 Å
Sm ×1 at 0.2538 0.2327 0.2816; neighbours 10 O at 2.35–3.23 Å
Ti ×1 at 0.0015 0.0019 0.0016; neighbours 6 O at 1.95–2.07 Å
Ti ×1 at 0.0010 0.4988 0.0004; neighbours 6 O at 1.95–1.98 Å
Ti ×1 at 0.0012 0.0008 0.4991; neighbours 6 O at 1.94–1.98 Å
V ×1 at 0.4988 0.0015 0.0012; neighbours 6 O at 2.05–2.07 Å
V ×1 at 0.4992 0.4994 0.0004; neighbours 6 O at 1.97–2.07 Å
V ×1 at 0.0006 0.4987 0.4986; neighbours 6 O at 2.04–2.08 Å
V ×1 at 0.4991 0.0001 0.4995; neighbours 6 O at 1.96–2.06 Å
V ×1 at 0.4991 0.4985 0.4987; neighbours 6 O at 1.96–2.04 Å
O ×1 at 0.0434 0.9631 0.7449; neighbours 2 Ti at 1.98–2.06 Å, 4 La at 2.46–3.39 Å
O ×1 at 0.9575 0.5385 0.7577; neighbours 1 Ti at 1.97 Å, 1 V at 2.08 Å, 4 La at 2.44–3.38 Å
O ×1 at 0.4582 0.9633 0.7446; neighbours 2 V at 1.98–2.06 Å, 4 La at 2.43–3.34 Å
O ×1 at 0.5412 0.5381 0.7525; neighbours 2 V at 2.00–2.04 Å, 4 La at 2.41–3.32 Å
O ×1 at 0.9583 0.0395 0.2568; neighbours 2 Ti at 1.96–2.05 Å, 3 La at 2.46–3.40 Å, 1 Sm at 2.77 Å
O ×1 at 0.0481 0.4541 0.2408; neighbours 1 Ti at 1.96 Å, 1 V at 2.08 Å, 1 Sm at 2.39 Å, 2 La at 2.65–2.80 Å
O ×1 at 0.5392 0.0385 0.2562; neighbours 2 V at 1.96–2.05 Å, 3 La at 2.42–3.35 Å, 1 Sm at 2.71 Å
O ×1 at 0.4529 0.4541 0.2461; neighbours 2 V at 2.00–2.04 Å, 1 Sm at 2.35 Å, 2 La at 2.62–2.72 Å
O ×1 at 0.2425 0.0536 0.0384; neighbours 1 Ti at 1.95 Å, 1 V at 2.07 Å, 1 Sm at 2.36 Å, 3 La at 2.55–3.27 Å
O ×1 at 0.2438 0.4723 0.9498; neighbours 1 Ti at 1.95 Å, 1 V at 2.05 Å, 3 La at 2.39–3.16 Å, 1 Sm at 3.23 Å
O ×1 at 0.7576 0.9562 0.9702; neighbours 1 Ti at 1.96 Å, 1 V at 2.07 Å, 4 La at 2.42–3.16 Å
O ×1 at 0.7566 0.5314 0.0494; neighbours 1 Ti at 1.97 Å, 1 V at 2.07 Å, 4 La at 2.40–3.19 Å
O ×1 at 0.2439 0.9723 0.4504; neighbours 1 Ti at 1.95 Å, 1 V at 2.05 Å, 3 La at 2.43–3.17 Å, 1 Sm at 2.45 Å
O ×1 at 0.2552 0.5437 0.5311; neighbours 2 V at 1.96–2.04 Å, 3 La at 2.38–3.12 Å, 1 Sm at 3.12 Å
O ×1 at 0.7565 0.0289 0.5458; neighbours 1 Ti at 1.96 Å, 1 V at 2.06 Å, 4 La at 2.42–3.14 Å
O ×1 at 0.7443 0.4561 0.4675; neighbours 2 V at 1.96–2.05 Å, 4 La at 2.39–3.15 Å
O ×1 at 0.9573 0.2567 0.9597; neighbours 2 Ti at 1.95–2.06 Å, 3 La at 2.44–2.79 Å
O ×1 at 0.0410 0.7445 0.0390; neighbours 2 Ti at 1.98–2.07 Å, 4 La at 2.46–3.37 Å
O ×1 at 0.5416 0.2557 0.9597; neighbours 2 V at 1.97–2.05 Å, 3 La at 2.42–2.72 Å
O ×1 at 0.4603 0.7444 0.0384; neighbours 2 V at 1.97–2.06 Å, 4 La at 2.43–3.32 Å
O ×1 at 0.0428 0.2423 0.5354; neighbours 1 Ti at 1.94 Å, 1 V at 2.06 Å, 3 La at 2.46–3.37 Å, 1 Sm at 2.59 Å
O ×1 at 0.9616 0.7573 0.4626; neighbours 1 Ti at 1.96 Å, 1 V at 2.08 Å, 4 La at 2.46–3.34 Å
O ×1 at 0.4584 0.2482 0.5349; neighbours 2 V at 1.99–2.01 Å, 3 La at 2.43–3.30 Å, 1 Sm at 2.56 Å
O ×1 at 0.5373 0.7507 0.4620; neighbours 2 V at 2.00–2.03 Å, 4 La at 2.43–3.29 Å
Volume 482.9 Å³ per formula unit, formation energy -3.373 eV/atom

---

La7SmTi2V6O24
Space group P1 (No. 1), 40 atoms in the conventional cell
Cell: a = 7.797 Å, b = 7.830 Å, c = 7.860 Å, α = 90.78 °, β = 90.01 °, γ = 90.08 °
La ×1 at 0.0004 0.7627 0.7210; neighbours 12 O at 2.41–3.37 Å
La ×1 at 0.0001 0.7666 0.2363; neighbours 12 O at 2.39–3.29 Å
La ×1 at 0.0012 0.2795 0.7315; neighbours 10 O at 2.42–3.19 Å
La ×1 at 0.0010 0.2701 0.2299; neighbours 12 O at 2.39–3.31 Å
La ×1 at 0.4992 0.7244 0.2710; neighbours 12 O at 2.41–3.34 Å
La ×1 at 0.5000 0.2310 0.7617; neighbours 12 O at 2.40–3.31 Å
La ×1 at 0.4994 0.2371 0.2760; neighbours 12 O at 2.41–3.35 Å
Sm ×1 at 0.4981 0.7248 0.7794; neighbours 10 O at 2.33–3.25 Å
Ti ×1 at 0.2512 0.9981 0.9984; neighbours 6 O at 1.94–2.01 Å
Ti ×1 at 0.7487 0.9980 0.9983; neighbours 6 O at 1.95–2.00 Å
V ×1 at 0.2509 0.9997 0.5002; neighbours 6 O at 1.98–2.07 Å
V ×1 at 0.2508 0.4998 0.0000; neighbours 6 O at 2.02–2.07 Å
V ×1 at 0.2513 0.5023 0.5015; neighbours 6 O at 1.97–2.03 Å
V ×1 at 0.7492 0.9997 0.5002; neighbours 6 O at 1.99–2.07 Å
V ×1 at 0.7492 0.4999 0.9996; neighbours 6 O at 1.96–2.07 Å
V ×1 at 0.7487 0.5021 0.5014; neighbours 6 O at 1.99–2.03 Å
O ×1 at 0.9993 0.9529 0.9697; neighbours 2 Ti at 2.00 Å, 4 La at 2.44–3.20 Å
O ×1 at 0.0005 0.0294 0.5466; neighbours 2 V at 2.00 Å, 4 La at 2.42–3.17 Å
O ×1 at 0.9954 0.5266 0.0447; neighbours 2 V at 1.96–2.03 Å, 4 La at 2.39–3.17 Å
O ×1 at 0.9997 0.4614 0.4701; neighbours 2 V at 2.00 Å, 4 La at 2.39–3.05 Å
O ×1 at 0.5006 0.0464 0.0290; neighbours 2 Ti at 1.99 Å, 3 La at 2.43–3.18 Å, 1 Sm at 3.17 Å
O ×1 at 0.4995 0.9753 0.4526; neighbours 2 V at 1.98 Å, 3 La at 2.41–3.13 Å, 1 Sm at 3.25 Å
O ×1 at 0.5044 0.4732 0.9518; neighbours 2 V at 1.96–2.02 Å, 3 La at 2.40–3.17 Å, 1 Sm at 2.41 Å
O ×1 at 0.5006 0.5486 0.5380; neighbours 2 V at 1.99 Å, 1 Sm at 2.33 Å, 3 La at 2.53–3.17 Å
O ×1 at 0.2905 0.7570 0.0374; neighbours 1 Ti at 1.94 Å, 1 V at 2.05 Å, 3 La at 2.47–3.36 Å, 1 Sm at 2.60 Å
O ×1 at 0.2116 0.7529 0.4584; neighbours 2 V at 1.98–2.02 Å, 3 La at 2.40–2.69 Å
O ×1 at 0.2130 0.2407 0.9602; neighbours 1 Ti at 1.95 Å, 1 V at 2.07 Å, 4 La at 2.46–3.34 Å
O ×1 at 0.2872 0.2491 0.5399; neighbours 2 V at 1.99–2.03 Å, 4 La at 2.41–3.31 Å
O ×1 at 0.7074 0.7564 0.0366; neighbours 1 Ti at 1.95 Å, 1 V at 2.05 Å, 3 La at 2.47–3.37 Å, 1 Sm at 2.61 Å
O ×1 at 0.7879 0.7508 0.4605; neighbours 2 V at 1.99 Å, 3 La at 2.42–2.71 Å
O ×1 at 0.7888 0.2413 0.9606; neighbours 1 Ti at 1.96 Å, 1 V at 2.07 Å, 4 La at 2.47–3.35 Å
O ×1 at 0.7136 0.2512 0.5372; neighbours 2 V at 2.01 Å, 4 La at 2.43–3.30 Å
O ×1 at 0.2942 0.9546 0.7552; neighbours 1 Ti at 1.97 Å, 1 V at 2.07 Å, 1 Sm at 2.41 Å, 2 La at 2.69–2.75 Å
O ×1 at 0.2113 0.0382 0.2433; neighbours 1 Ti at 1.97 Å, 1 V at 2.07 Å, 4 La at 2.45–3.34 Å
O ×1 at 0.2128 0.5409 0.7474; neighbours 2 V at 1.97–2.04 Å, 3 La at 2.41–3.31 Å, 1 Sm at 2.66 Å
O ×1 at 0.2905 0.4625 0.2547; neighbours 2 V at 1.98–2.05 Å, 4 La at 2.41–3.29 Å
O ×1 at 0.7051 0.9561 0.7554; neighbours 1 Ti at 1.96 Å, 1 V at 2.07 Å, 1 Sm at 2.43 Å, 2 La at 2.68–2.77 Å
O ×1 at 0.7892 0.0364 0.2430; neighbours 1 Ti at 1.97 Å, 1 V at 2.07 Å, 4 La at 2.47–3.34 Å
O ×1 at 0.7878 0.5395 0.7528; neighbours 2 V at 1.99–2.02 Å, 3 La at 2.42–3.30 Å, 1 Sm at 2.69 Å
O ×1 at 0.7096 0.4633 0.2483; neighbours 2 V at 2.00–2.03 Å, 4 La at 2.42–3.28 Å
Volume 479.8 Å³ per formula unit, formation energy -3.339 eV/atom